## Relaxed crystal structures (computed, ±1.2 kcal/mol per atom)

### LiCuZn2
Space group I-4m2 (No. 119), 8 atoms in the conventional cell
Cell: a = 3.839 Å, c = 7.199 Å
Li ×2 at 0.5000 0.0000 0.7500; neighbours 8 Zn at 2.63–2.71 Å, 4 Cu at 2.63 Å
Zn ×2 at 0.0000 0.0000 0.0000; neighbours 4 Li at 2.63 Å, 4 Zn at 2.63 Å, 4 Cu at 2.71 Å
Zn ×2 at 0.0000 0.5000 0.7500; neighbours 4 Zn at 2.63 Å, 4 Cu at 2.63 Å, 4 Li at 2.71 Å
Cu ×2 at 0.5000 0.5000 0.0000; neighbours 8 Zn at 2.63–2.71 Å, 4 Li at 2.63 Å
Volume 53.0 Å³ per formula unit, formation energy −11 kcal/mol

### LuCu5
Space group F-43m (No. 216), 24 atoms in the conventional cell
Cell: a = 6.945 Å
Lu ×4 at 0.2500 0.2500 0.2500; neighbours 16 Cu at 2.88–3.01 Å
Cu ×16 at 0.3741 0.1259 0.6259; neighbours 9 Cu at 2.44–2.88 Å, 3 Lu at 2.88 Å
Cu ×4 at 0.5000 0.5000 0.5000; neighbours 12 Cu at 2.88 Å, 4 Lu at 3.01 Å
Volume 83.7 Å³ per formula unit, formation energy −23 kcal/mol

* * *

Lu6Cu23
Space group Fm-3m (No. 225), 116 atoms in the conventional cell
Cell: a = 11.959 Å
Lu ×24 at 0.5000 0.0000 0.7114; neighbours 13 Cu at 2.87–3.45 Å, 4 Lu at 3.57 Å
Cu ×4 at 0.5000 0.0000 0.0000; neighbours 8 Cu at 2.52 Å, 6 Lu at 3.45 Å
Cu ×24 at 0.2500 0.2500 0.5000; neighbours 8 Cu at 2.44–2.61 Å, 4 Lu at 3.03 Å
Cu ×32 at 0.1216 0.6216 0.8784; neighbours 10 Cu at 2.52–2.91 Å, 3 Lu at 2.87 Å
Cu ×32 at 0.3274 0.8274 0.6726; neighbours 9 Cu at 2.44–2.62 Å, 3 Lu at 2.96 Å
Volume 427.5 Å³ per formula unit, formation energy -120 kcal/mol

---

Cu2Lu2O5
Space group Pna2_1 (No. 33), 36 atoms in the conventional cell
Cell: a = 10.668 Å, b = 3.397 Å, c = 12.316 Å
Lu ×4 at 0.5418 0.2807 0.8314; neighbours 6 O at 2.17–2.24 Å
Lu ×4 at 0.7083 0.2796 0.5015; neighbours 6 O at 2.17–2.25 Å
Cu ×4 at 0.7607 0.8450 0.7182; neighbours 4 O at 1.93–1.98 Å
Cu ×4 at 0.4897 0.8410 0.6143; neighbours 4 O at 1.93–1.98 Å
O ×4 at 0.9238 0.2736 0.9746; neighbours 1 Cu at 1.97 Å, 3 Lu at 2.17–2.25 Å
O ×4 at 0.9282 0.7198 0.7649; neighbours 2 Cu at 1.93–1.98 Å, 2 Lu at 2.24 Å
O ×4 at 0.6247 0.1870 0.6664; neighbours 2 Cu at 1.96 Å, 2 Lu at 2.24 Å
O ×4 at 0.8221 0.7841 0.5672; neighbours 2 Cu at 1.93–1.98 Å, 2 Lu at 2.23–2.25 Å
O ×4 at 0.8261 0.2797 0.3578; neighbours 1 Cu at 1.97 Å, 3 Lu at 2.17–2.23 Å
Volume 111.6 Å³ per formula unit, formation energy -531 kcal/mol

---

Cu2LuO4
Space group C2/c (No. 15), 28 atoms in the conventional cell
Cell: a = 7.677 Å, b = 9.471 Å, c = 5.521 Å, β = 133.17 °
Lu ×4 at 0.0000 0.3753 0.7500; neighbours 8 O at 2.31–2.35 Å
Cu ×4 at 0.5000 0.5000 0.0000; neighbours 4 O at 1.92–1.95 Å
Cu ×4 at 0.2500 0.7500 0.0000; neighbours 4 O at 1.83–1.84 Å
O ×8 at 0.7945 0.4262 0.9076; neighbours 2 Cu at 1.84–1.92 Å, 2 Lu at 2.31–2.35 Å
O ×8 at 0.3431 0.6804 0.7951; neighbours 2 Cu at 1.83–1.95 Å, 2 Lu at 2.31–2.33 Å
Volume 73.2 Å³ per formula unit, formation energy -311 kcal/mol

---

CuLu2Te2S2O14
Space group P-1 (No. 2), 21 atoms in the conventional cell
Cell: a = 5.307 Å, b = 8.050 Å, c = 8.059 Å, α = 114.61 °, β = 106.21 °, γ = 96.75 °
Lu ×2 at 0.1685 0.2342 0.5315; neighbours 7 O at 2.21–2.50 Å
Cu ×1 at 0.5000 0.5000 0.0000; neighbours 6 O at 1.95–2.32 Å
Te ×2 at 0.1267 0.7635 0.1433; neighbours 3 O at 1.87–1.90 Å
S ×2 at 0.5865 0.2718 0.2692; neighbours 4 O at 1.46–1.48 Å
O ×2 at 0.3857 0.1777 0.3196; neighbours 1 S at 1.48 Å, 1 Lu at 2.24 Å
O ×2 at 0.3002 0.5276 0.5819; neighbours 1 S at 1.47 Å, 1 Lu at 2.21 Å
O ×2 at 0.8123 0.1806 0.2738; neighbours 1 S at 1.48 Å, 1 Lu at 2.22 Å
O ×2 at 0.4567 0.2519 0.0744; neighbours 1 S at 1.46 Å, 1 Cu at 2.32 Å
O ×2 at 0.8893 0.5744 0.1527; neighbours 1 Te at 1.90 Å, 1 Cu at 1.95 Å, 1 Lu at 2.50 Å
O ×2 at 0.4436 0.6949 0.2296; neighbours 1 Te at 1.87 Å, 1 Cu at 1.99 Å, 1 Lu at 2.21 Å
O ×2 at 0.1286 0.9238 0.3912; neighbours 1 Te at 1.87 Å, 2 Lu at 2.23–2.29 Å
Volume 289.6 Å³ per formula unit, formation energy -1003 kcal/mol

---

CuLu2TiO6
Space group P-6m2 (No. 187), 10 atoms in the conventional cell
Cell: a = 3.568 Å, c = 11.014 Å
Lu ×2 at 0.6667 0.3333 0.2199; neighbours 8 O at 2.13–3.08 Å
Ti ×1 at 0.3333 0.6667 0.5000; neighbours 5 O at 1.83–2.06 Å
Cu ×1 at 0.0000 0.0000 0.0000; neighbours 5 O at 1.89–2.06 Å
O ×2 at 0.3333 0.6667 0.3338; neighbours 1 Ti at 1.83 Å, 3 Lu at 2.41 Å
O ×2 at 0.0000 0.0000 0.8288; neighbours 1 Cu at 1.89 Å, 3 Lu at 2.13 Å
O ×1 at 0.6667 0.3333 0.5000; neighbours 3 Ti at 2.06 Å, 2 Lu at 3.08 Å
O ×1 at 0.6667 0.3333 0.0000; neighbours 3 Cu at 2.06 Å, 2 Lu at 2.42 Å
Volume 121.4 Å³ per formula unit, formation energy -688 kcal/mol

---

Cu9Lu2Ti12O36
Space group P-3 (No. 147), 59 atoms in the conventional cell
Cell: a = 10.371 Å, c = 6.364 Å
Lu ×2 at 0.3333 0.6667 0.6693; neighbours 12 O at 2.51–2.54 Å
Ti ×3 at 0.5000 0.5000 0.5000; neighbours 6 O at 1.94 Å
Ti ×6 at 0.8419 0.1618 0.1625; neighbours 6 O at 1.87–2.04 Å
Ti ×1 at 0.0000 0.0000 0.5000; neighbours 6 O at 1.95 Å
Ti ×2 at 0.3333 0.6667 0.1586; neighbours 6 O at 1.91–1.98 Å
Cu ×6 at 0.8316 0.1689 0.6597; neighbours 4 O at 1.94 Å
Cu ×3 at 0.5000 0.5000 0.0000; neighbours 4 O at 1.97 Å
O ×6 at 0.9559 0.2269 0.9112; neighbours 2 Ti at 1.90 Å, 1 Cu at 1.95 Å
O ×6 at 0.2937 0.8813 0.5895; neighbours 2 Ti at 1.94–2.01 Å, 1 Cu at 1.95 Å, 1 Lu at 2.51 Å
O ×6 at 0.6262 0.5504 0.2515; neighbours 2 Ti at 1.95–2.00 Å, 1 Cu at 1.97 Å, 1 Lu at 2.54 Å
O ×6 at 0.5093 0.3156 0.0169; neighbours 2 Ti at 1.91–2.04 Å, 1 Cu at 1.97 Å, 1 Lu at 2.53 Å
O ×6 at 0.8343 0.9822 0.6682; neighbours 2 Ti at 1.87–1.95 Å, 1 Cu at 1.95 Å
O ×6 at 0.1766 0.6482 0.3543; neighbours 2 Ti at 1.94–1.98 Å, 1 Cu at 1.94 Å, 1 Lu at 2.53 Å
Volume 592.9 Å³ per formula unit, formation energy -3533 kcal/mol

---

CuLuW2O8
Space group P2/c (No. 13), 24 atoms in the conventional cell
Cell: a = 4.979 Å, b = 5.814 Å, c = 10.836 Å, β = 114.55 °
Lu ×2 at 0.5000 0.3114 0.7500; neighbours 8 O at 2.17–3.01 Å
Cu ×2 at 0.0000 0.7181 0.7500; neighbours 4 O at 2.09–2.11 Å
W ×4 at 0.7359 0.1795 0.4862; neighbours 6 O at 1.78–2.22 Å
O ×4 at 0.7668 0.3762 0.3664; neighbours 1 W at 1.78 Å, 1 Cu at 2.11 Å, 1 Lu at 2.29 Å
O ×4 at 0.3487 0.9129 0.8875; neighbours 2 W at 1.85–2.22 Å, 1 Cu at 2.09 Å, 1 Lu at 3.01 Å
O ×4 at 0.2837 0.6325 0.3874; neighbours 1 W at 1.79 Å, 1 Lu at 2.19 Å
O ×4 at 0.8453 0.8899 0.4037; neighbours 2 W at 1.97–2.08 Å, 1 Lu at 2.17 Å
Volume 142.7 Å³ per formula unit, formation energy -672 kcal/mol

---

CuPbLuS3
Space group Cmcm (No. 63), 24 atoms in the conventional cell
Cell: a = 3.851 Å, b = 12.811 Å, c = 9.957 Å
Lu ×4 at 0.0000 0.0000 0.0000; neighbours 6 S at 2.67 Å
Cu ×4 at 0.5000 0.0323 0.7500; neighbours 4 S at 2.32–2.38 Å
Pb ×4 at 0.0000 0.2485 0.7500; neighbours 8 S at 2.96–3.42 Å
S ×4 at 0.5000 0.4238 0.7500; neighbours 2 Cu at 2.38 Å, 2 Lu at 2.67 Å, 2 Pb at 2.96 Å
S ×8 at 0.5000 0.1380 0.9390; neighbours 1 Cu at 2.32 Å, 2 Lu at 2.68 Å, 3 Pb at 3.04–3.42 Å
Volume 122.8 Å³ per formula unit, formation energy -173 kcal/mol